Li5Mn4P8O28 polymorphs (calculated, ±7 kcal/mol)

A) P1, 498.7 Å³ per formula unit, relative energy 2.4 kcal/mol
   Li: 4 to 5 O at 1.78–2.40 Å
   Mn: 5 to 6 O at 1.87–2.54 Å
   P: 4 O at 1.46–1.62 Å
   O: 1 to 2 P at 1.46–1.62 Å, 0 to 2 Li at 1.78–2.40 Å, 0 to 2 Mn at 1.87–2.54 Å

B) P1, 494.4 Å³ per formula unit, relative energy 4.3 kcal/mol
   Li: 4 to 5 O at 1.77–2.28 Å
   Mn: 5 to 6 O at 1.85–2.54 Å
   P: 4 O at 1.46–1.60 Å
   O: 1 to 2 P at 1.46–1.60 Å, 0 to 2 Li at 1.77–2.28 Å, 0 to 2 Mn at 1.85–2.54 Å

C) P1, 498.0 Å³ per formula unit, relative energy 5.8 kcal/mol
   Li: 3 to 5 O at 1.75–2.38 Å
   Mn: 5 to 6 O at 1.83–2.49 Å
   P: 4 O at 1.46–1.61 Å
   O: 1 to 2 P at 1.46–1.61 Å, 0 to 2 Li at 1.75–2.38 Å, 0 to 2 Mn at 1.83–2.49 Å

D) P1, 494.4 Å³ per formula unit, relative energy 2.1 kcal/mol
   Li: 4 to 5 O at 1.79–2.40 Å
   Mn: 5 to 6 O at 1.85–2.54 Å
   P: 4 O at 1.47–1.61 Å
   O: 1 to 2 P at 1.47–1.61 Å, 0 to 2 Li at 1.79–2.40 Å, 0 to 2 Mn at 1.85–2.54 Å

E) P1, 495.9 Å³ per formula unit, relative energy 9.0 kcal/mol
   Li: 4 to 5 O at 1.80–2.40 Å
   Mn: 5 to 6 O at 1.84–2.53 Å
   P: 4 O at 1.45–1.61 Å
   O: 1 to 2 P at 1.45–1.61 Å, 0 to 3 Li at 1.80–2.40 Å, 0 to 2 Mn at 1.84–2.53 Å

F) P1, 496.8 Å³ per formula unit, relative energy 0.0 kcal/mol
   Li: 4 to 5 O at 1.78–2.33 Å
   Mn: 5 to 6 O at 1.86–2.67 Å
   P: 4 O at 1.46–1.60 Å
   O: 1 to 2 P at 1.46–1.60 Å, 0 to 2 Li at 1.78–2.33 Å, 0 to 2 Mn at 1.86–2.67 Å

G) P1, 492.3 Å³ per formula unit, relative energy 12.9 kcal/mol
   Li: 4 to 5 O at 1.79–2.30 Å
   Mn: 5 to 6 O at 1.85–2.54 Å
   P: 4 O at 1.45–1.64 Å
   O: 1 to 2 P at 1.45–1.64 Å, 0 to 2 Li at 1.79–2.30 Å, 0 to 2 Mn at 1.85–2.54 Å

H) P1, 493.5 Å³ per formula unit, relative energy 3.1 kcal/mol
   Li: 4 to 5 O at 1.79–2.39 Å
   Mn: 5 to 6 O at 1.87–2.63 Å
   P: 4 O at 1.46–1.61 Å
   O: 1 to 2 P at 1.46–1.61 Å, 0 to 2 Li at 1.79–2.39 Å, 0 to 2 Mn at 1.87–2.63 Å

---

LiMn3P3O11 polymorphs (±7 meV/atom)

A) P2_1/c, 210.8 Å³ per formula unit, relative energy 5 meV/atom; a = 7.747 Å, b = 9.270 Å, c = 11.743 Å, β = 91.4 °
   Li: 5 O at 2.01–2.42 Å
   Mn: 5 to 6 O at 2.03–2.65 Å
   P: 4 O at 1.49–1.60 Å
   O: 1 to 2 P at 1.49–1.60 Å, 0 to 2 Li at 2.01–2.42 Å, 0 to 3 Mn at 2.03–2.65 Å
B) P2_1/c, 216.3 Å³ per formula unit, relative energy 0 meV/atom; a = 9.869 Å, b = 9.839 Å, c = 10.376 Å, β = 120.8 °
   Li: 3 O at 1.91–2.04 Å
   Mn: 6 O at 2.07–2.39 Å
   P: 4 O at 1.49–1.65 Å
   O: 1 to 2 P at 1.49–1.65 Å, 0 to 1 Li at 1.91–2.04 Å, 0 to 3 Mn at 2.07–2.39 Å